# Crystal structure (calculated, ±0.03 eV per atom)

### P4S3
Space group Pnma (No. 62), 56 atoms in the conventional cell
Cell: a = 10.342 Å, b = 9.473 Å, c = 13.598 Å
P ×8; neighbours 1 S at 2.10 Å, 2 P at 2.23 Å
P ×4; neighbours 1 S at 2.10 Å, 2 P at 2.24 Å
P ×8; neighbours 1 S at 2.09 Å, 2 P at 2.24 Å
P ×4; neighbours 3 S at 2.11 Å
P ×4; neighbours 1 S at 2.10 Å, 2 P at 2.24 Å
P ×4; neighbours 3 S at 2.10 Å
S ×8; neighbours 2 P at 2.09 Å
S ×8; neighbours 2 P at 2.10 Å
S ×4; neighbours 2 P at 2.10 Å
S ×4; neighbours 2 P at 2.10 Å
Volume 166.5 Å³ per formula unit, formation energy −1.10 eV per formula unit